Crystal structures (computed, ±5 kJ/mol per atom)

SrCuEuBiO6
Space group F-43m (No. 216), 40 atoms in the conventional cell
Cell: a = 8.001 Å
Sr ×4 at 0.2500 0.2500 0.2500
Eu ×4 at 0.2500 0.2500 0.7500
Cu ×4 at 0.0000 0.5000 0.0000
Bi ×4 at 0.5000 0.0000 0.5000
O ×24 at 0.2550 0.0000 0.0000
Volume 128.1 Å³ per formula unit, formation energy -1747 kJ/mol
Same arrangement of atoms: LiBaPrTeO6, BaSrInNbO6, KCaCeFeO6, NaNdMnWO6

Na4Cu3N5S8O12
Space group Cm (No. 8), 64 atoms in the conventional cell
Cell: a = 19.023 Å, b = 5.628 Å, c = 13.762 Å, β = 132.48 °
Na ×2 at 0.3261 0.0000 0.0930
Na ×2 at 0.6680 0.0000 0.9065
Na ×2 at 0.2918 0.5000 0.4621
Na ×2 at 0.7341 0.5000 0.5698
Cu ×4 at 0.4988 0.7247 0.4945
Cu ×2 at 0.6096 0.5000 0.2596
S ×2 at 0.4316 0.5000 0.3122
S ×2 at 0.5594 0.5000 0.6724
S ×2 at 0.3930 0.0000 0.4592
S ×2 at 0.6087 0.0000 0.5249
S ×2 at 0.2849 0.5000 0.1962
S ×2 at 0.7075 0.5000 0.8016
S ×2 at 0.4123 0.0000 0.6270
S ×2 at 0.5887 0.0000 0.3605
N ×2 at 0.0922 0.0000 0.0270
N ×2 at 0.8828 0.0000 0.9040
N ×2 at 0.8445 0.0000 0.7987
N ×2 at 0.0985 0.0000 0.1124
N ×2 at 0.9831 0.5000 0.9673
O ×4 at 0.2522 0.7130 0.1153
O ×4 at 0.7374 0.7123 0.8818
O ×4 at 0.3617 0.2119 0.6132
O ×4 at 0.6413 0.2143 0.3745
O ×2 at 0.2617 0.5000 0.2767
O ×2 at 0.7363 0.5000 0.7280
O ×2 at 0.5120 0.0000 0.7445
O ×2 at 0.4908 0.0000 0.2379
Volume 543.3 Å³ per formula unit, formation energy -2886 kJ/mol

PbPr2Se4
Space group I-42d (No. 122), 28 atoms in the conventional cell
Cell: a = 8.934 Å, c = 8.916 Å
Pr ×8 at 0.2500 0.8667 0.3750
Pb ×4 at 0.0000 0.0000 0.0000
Se ×16 at 0.8271 0.0753 0.6927
Volume 177.9 Å³ per formula unit, formation energy -1158 kJ/mol
Same arrangement of atoms: SrPr2S4, BaPr2Se4, CaCe2S4, Ce2SmS4

Zr3PdSb7
Space group Pnma (No. 62), 44 atoms in the conventional cell
Cell: a = 17.542 Å, b = 3.970 Å, c = 14.338 Å
Zr ×4 at 0.8473 0.7500 0.8108
Zr ×4 at 0.8700 0.7500 0.5296
Zr ×4 at 0.8920 0.7500 0.0895
Sb ×4 at 0.5193 0.7500 0.6962
Sb ×4 at 0.5366 0.7500 0.9278
Sb ×4 at 0.5709 0.7500 0.4403
Sb ×4 at 0.5928 0.7500 0.1759
Sb ×4 at 0.7278 0.7500 0.6489
Sb ×4 at 0.7480 0.7500 0.9815
Sb ×4 at 0.7835 0.7500 0.3206
Pd ×4 at 0.9338 0.7500 0.3093
Volume 249.7 Å³ per formula unit, formation energy -701 kJ/mol

Co2NiAl9
Space group Immm (No. 71), 96 atoms in the conventional cell
Cell: a = 7.501 Å, b = 11.968 Å, c = 15.402 Å
Al ×4 at 0.0000 0.6676 0.0000
Al ×16 at 0.3128 0.8538 0.2464
Al ×4 at 0.0000 0.0000 0.7445
Al ×8 at 0.5000 0.1621 0.0864
Al ×8 at 0.0000 0.8245 0.8707
Al ×2 at 0.0000 0.0000 0.5000
Al ×16 at 0.3003 0.6547 0.0895
Al ×4 at 0.5000 0.0000 0.3642
Al ×2 at 0.0000 0.0000 0.0000
Al ×8 at 0.2641 0.0000 0.0987
Co ×4 at 0.3143 0.0000 0.5000
Co ×4 at 0.5000 0.0000 0.1985
Co ×8 at 0.7971 0.8318 0.0000
Ni ×8 at 0.0000 0.8115 0.7109
Volume 172.8 Å³ per formula unit, formation energy -451 kJ/mol

LiCNO
Space group R3m (No. 160), 12 atoms in the conventional cell
Cell: a = 3.205 Å, c = 14.190 Å
Li ×3 at 0.0000 0.0000 0.0035
C ×3 at 0.3333 0.6667 0.1646
N ×3 at 0.3333 0.6667 0.0814
O ×3 at 0.3333 0.6667 0.2505
Volume 42.1 Å³ per formula unit, formation energy -419 kJ/mol
Same arrangement of atoms: NaCNO

SmGa2Se4
Space group Fddd (No. 70), 224 atoms in the conventional cell, origin choice 2
Cell: a = 12.709 Å, b = 21.225 Å, c = 21.483 Å
Sm ×16 at 0.6250 0.1250 0.8732
Sm ×8 at 0.1250 0.6250 0.6250
Sm ×8 at 0.6250 0.6250 0.6250
Ga ×32 at 0.6265 0.2613 0.9995
Ga ×32 at 0.4157 0.5544 0.9997
Se ×32 at 0.7494 0.1570 0.7490
Se ×32 at 0.5153 0.1679 0.9989
Se ×32 at 0.7488 0.4997 0.6647
Se ×32 at 0.5013 0.2501 0.8357
Volume 181.1 Å³ per formula unit, formation energy -831 kJ/mol

Mn3O2F4
Space group P1 (No. 1), 18 atoms in the conventional cell
Cell: a = 4.703 Å, b = 5.619 Å, c = 7.789 Å, α = 92.69 °, β = 91.85 °, γ = 90.72 °
Mn ×1 at 0.4892 0.5184 0.0050
Mn ×1 at 0.4592 0.1643 0.6594
Mn ×1 at 0.5116 0.8259 0.3339
Mn ×1 at 0.0406 0.6637 0.6791
Mn ×1 at 0.9842 0.3271 0.3376
Mn ×1 at 0.0075 0.0211 0.9781
O ×1 at 0.2158 0.9489 0.7549
O ×1 at 0.2916 0.4711 0.7872
O ×1 at 0.3383 0.1031 0.4353
O ×1 at 0.6727 0.5558 0.2238
F ×1 at 0.2232 0.6172 0.4387
F ×1 at 0.1975 0.3195 0.1021
F ×1 at 0.2807 0.8127 0.1088
F ×1 at 0.7476 0.8420 0.5607
F ×1 at 0.6674 0.2037 0.8896
F ×1 at 0.8033 0.3705 0.5874
F ×1 at 0.7889 0.0324 0.2181
F ×1 at 0.7807 0.7027 0.9004
Volume 102.7 Å³ per formula unit, formation energy -2176 kJ/mol